Relaxed crystal structures (computed, ±0.05 eV/atom)

### FeH26B10O8
Space group C2/c (No. 15), 180 atoms in the conventional cell
Cell: a = 12.672 Å, b = 6.404 Å, c = 18.666 Å, β = 104.32 °
Fe ×4; neighbours 6 O at 2.07–2.19 Å
B ×8; neighbours 1 H at 1.19 Å, 4 B at 1.69 Å
B ×8; neighbours 1 H at 1.19 Å, 5 B at 1.69–1.84 Å
B ×8; neighbours 1 H at 1.20 Å, 5 B at 1.70–1.84 Å
B ×8; neighbours 1 H at 1.20 Å, 5 B at 1.69–1.83 Å
B ×8; neighbours 1 H at 1.20 Å, 5 B at 1.69–1.83 Å
H ×8; neighbours 1 O at 0.97 Å
H ×8; neighbours 1 O at 0.98 Å
H ×8; neighbours 1 O at 0.97 Å
H ×8; neighbours 1 O at 0.98 Å
H ×8; neighbours 1 O at 0.97 Å
H ×8; neighbours 1 O at 0.97 Å
H ×8; neighbours 1 O at 0.97 Å
H ×8; neighbours 1 O at 0.97 Å
H ×8; neighbours 1 B at 1.19 Å
H ×8; neighbours 1 B at 1.19 Å
H ×8; neighbours 1 B at 1.20 Å
H ×8; neighbours 1 B at 1.20 Å
H ×8; neighbours 1 B at 1.20 Å
O ×8; neighbours 2 H at 0.97 Å, 1 Fe at 2.07 Å
O ×8; neighbours 2 H at 0.97 Å, 1 Fe at 2.11 Å
O ×8; neighbours 2 H at 0.97 Å, 1 Fe at 2.19 Å
O ×8; neighbours 2 H at 0.97 Å
Volume 366.9 Å³ per formula unit, formation energy -0.630 eV/atom

### K2Mn3As3O12
Space group Cc (No. 9), 80 atoms in the conventional cell
Cell: a = 12.376 Å, b = 12.946 Å, c = 6.954 Å, β = 113.73 °
K ×4; neighbours 10 O at 2.70–3.46 Å
K ×4; neighbours 8 O at 2.52–3.21 Å
Mn ×4; neighbours 6 O at 2.04–2.32 Å
Mn ×4; neighbours 6 O at 1.88–2.20 Å
Mn ×4; neighbours 6 O at 2.11–2.36 Å
As ×4; neighbours 4 O at 1.66–1.71 Å
As ×4; neighbours 4 O at 1.66–1.72 Å
As ×4; neighbours 4 O at 1.66–1.71 Å
O ×4; neighbours 1 As at 1.70 Å, 2 Mn at 2.19 Å, 1 K at 2.86 Å
O ×4; neighbours 1 As at 1.69 Å, 2 Mn at 2.14–2.17 Å, 1 K at 2.91 Å
O ×4; neighbours 1 As at 1.71 Å, 1 Mn at 1.96 Å, 2 K at 2.70–2.76 Å
O ×4; neighbours 1 As at 1.67 Å, 1 Mn at 2.15 Å, 2 K at 2.72–2.74 Å
O ×4; neighbours 1 As at 1.71 Å, 2 Mn at 2.10–2.36 Å, 2 K at 2.93–3.46 Å
O ×4; neighbours 1 As at 1.69 Å, 2 Mn at 2.18–2.27 Å, 1 K at 2.83 Å
O ×4; neighbours 1 As at 1.66 Å, 1 Mn at 2.16 Å, 2 K at 2.63–2.67 Å
O ×4; neighbours 1 As at 1.66 Å, 1 Mn at 2.11 Å, 2 K at 2.63–2.65 Å
O ×4; neighbours 1 As at 1.69 Å, 2 Mn at 2.20–2.27 Å, 1 K at 3.27 Å
O ×4; neighbours 1 As at 1.72 Å, 2 Mn at 1.94–2.32 Å
O ×4; neighbours 1 As at 1.71 Å, 1 Mn at 1.88 Å, 2 K at 2.55–3.21 Å
O ×4; neighbours 1 As at 1.66 Å, 1 Mn at 2.04 Å, 2 K at 2.52–2.86 Å
Volume 255.0 Å³ per formula unit, formation energy -1.928 eV/atom

### Na5LiCo2C2P2O14
Space group P1 (No. 1), 26 atoms in the conventional cell
Cell: a = 5.066 Å, b = 6.537 Å, c = 8.753 Å, α = 89.37 °, β = 89.25 °, γ = 89.95 °
Na ×1; neighbours 6 O at 2.30–2.63 Å
Na ×1; neighbours 7 O at 2.30–2.67 Å
Na ×1; neighbours 7 O at 2.26–2.78 Å
Na ×1; neighbours 7 O at 2.25–2.75 Å
Na ×1; neighbours 6 O at 2.28–2.69 Å
Li ×1; neighbours 4 O at 2.05–2.22 Å
Co ×1; neighbours 6 O at 2.06–2.29 Å
Co ×1; neighbours 6 O at 2.03–2.22 Å
P ×1; neighbours 4 O at 1.53–1.55 Å
P ×1; neighbours 4 O at 1.53 Å
C ×1; neighbours 3 O at 1.28 Å
C ×1; neighbours 3 O at 1.28 Å
O ×1; neighbours 1 C at 1.28 Å, 1 Li at 2.22 Å, 3 Na at 2.32–2.63 Å
O ×1; neighbours 1 C at 1.29 Å, 1 Co at 2.14 Å, 2 Na at 2.28–2.53 Å
O ×1; neighbours 1 C at 1.29 Å, 1 Co at 2.22 Å, 2 Na at 2.40–2.49 Å
O ×1; neighbours 1 P at 1.54 Å, 1 Li at 2.05 Å, 1 Co at 2.08 Å, 1 Na at 2.35 Å
O ×1; neighbours 1 P at 1.54 Å, 1 Co at 2.07 Å, 3 Na at 2.46–2.67 Å
O ×1; neighbours 1 P at 1.53 Å, 1 Li at 2.06 Å, 1 Co at 2.08 Å, 1 Na at 2.30 Å
O ×1; neighbours 1 P at 1.55 Å, 1 Li at 2.08 Å, 1 Co at 2.09 Å, 1 Na at 2.47 Å
O ×1; neighbours 1 P at 1.54 Å, 1 Co at 2.03 Å, 2 Na at 2.36–2.39 Å
O ×1; neighbours 1 P at 1.53 Å, 1 Co at 2.07 Å, 2 Na at 2.25–2.26 Å
O ×1; neighbours 1 P at 1.54 Å, 1 Co at 2.06 Å, 3 Na at 2.49–2.75 Å
O ×1; neighbours 1 P at 1.54 Å, 1 Co at 2.06 Å, 3 Na at 2.37–2.78 Å
O ×1; neighbours 1 C at 1.29 Å, 1 Co at 2.29 Å, 3 Na at 2.38–2.44 Å
O ×1; neighbours 1 C at 1.29 Å, 1 Co at 2.18 Å, 3 Na at 2.30–2.56 Å
O ×1; neighbours 1 C at 1.28 Å, 4 Na at 2.25–2.69 Å
Volume 289.9 Å³ per formula unit, formation energy -2.151 eV/atom

### Mg2DyCr3S8
Space group R-3m (No. 166), 42 atoms in the conventional cell
Cell: a = 7.270 Å, c = 18.217 Å
Dy ×3; neighbours 6 S at 2.66 Å
Mg ×6; neighbours 4 S at 2.41–2.49 Å
Cr ×9; neighbours 6 S at 2.42–2.46 Å
S ×6; neighbours 3 Cr at 2.46 Å, 1 Mg at 2.49 Å
S ×18; neighbours 1 Mg at 2.41 Å, 2 Cr at 2.42 Å, 1 Dy at 2.66 Å
Volume 278.0 Å³ per formula unit, formation energy -1.377 eV/atom
Same arrangement of atoms: Mg2La3VS8, Li2Fe3SbO8, Co2Cr3InS8, Mg2NiV3S8